## Relaxed crystal structures (calculated, from a machine-learned potential, ±0.05 eV per atom)

### Li3ZnFe2P3O12
Space group P1 (No. 1), 84 atoms in the conventional cell
Cell: a = 7.557 Å, b = 11.064 Å, c = 11.213 Å, α = 69.39 °, β = 75.07 °, γ = 84.37 °
Li: neighbours 6 O at 2.05–2.18 Å
Zn: neighbours 6 O at 2.04–2.22 Å
Fe: neighbours 6 O at 2.04–2.24 Å
P: neighbours 4 O at 1.52–1.55 Å
O: neighbours 1 P at 1.52–1.55 Å, 0 to 2 Fe at 2.04–2.24 Å, 1 to 2 Li at 2.05–2.18 Å, 0 to 1 Zn at 2.04–2.22 Å
Volume 212.0 Å³ per formula unit, formation energy -50.64 eV per formula unit

---

### YbRh2In
Space group Fm-3m (No. 225), 16 atoms in the conventional cell
Cell: a = 6.486 Å
Yb ×4 at 0.5000 0.5000 0.0000; neighbours 8 Rh at 2.81 Å, 6 In at 3.24 Å, 12 Yb at 4.59 Å
In ×4 at 0.0000 0.5000 0.0000; neighbours 8 Rh at 2.81 Å, 6 Yb at 3.24 Å
Rh ×8 at 0.7500 0.7500 0.2500; neighbours 4 In at 2.81 Å, 4 Yb at 2.81 Å, 6 Rh at 3.24 Å
Volume 68.2 Å³ per formula unit, formation energy -2.82 eV per formula unit

---

### Rb2MgF4
Space group I4/mmm (No. 139), 14 atoms in the conventional cell
Cell: a = 4.024 Å, c = 13.692 Å
Rb ×4 at 0.0000 0.0000 0.6489; neighbours 9 F at 2.82–2.86 Å
Mg ×2 at 0.0000 0.0000 0.0000; neighbours 6 F at 1.99–2.01 Å
F ×4 at 0.5000 0.0000 0.0000; neighbours 2 Mg at 2.01 Å, 4 Rb at 2.86 Å
F ×4 at 0.0000 0.0000 0.8550; neighbours 1 Mg at 1.99 Å, 5 Rb at 2.82–2.85 Å
Volume 110.9 Å³ per formula unit, formation energy -23.83 eV per formula unit

---

### PrCo4Si
Space group Cmmm (No. 65), 12 atoms in the conventional cell
Cell: a = 5.066 Å, b = 8.390 Å, c = 3.969 Å
Pr ×2 at 0.5000 0.0000 0.0000; neighbours 14 Co at 2.84–3.15 Å, 4 Si at 3.22 Å, 8 Pr at 3.97–5.07 Å
Co ×4 at 0.5000 0.3388 0.0000; neighbours 2 Si at 2.40 Å, 7 Co at 2.47–2.94 Å, 3 Pr at 2.84–2.87 Å
Co ×4 at 0.7500 0.7500 0.5000; neighbours 2 Si at 2.45 Å, 6 Co at 2.47–2.53 Å, 4 Pr at 3.15 Å
Si ×2 at 0.0000 0.0000 0.5000; neighbours 8 Co at 2.40–2.45 Å, 4 Pr at 3.22 Å
Volume 84.4 Å³ per formula unit, formation energy -1.69 eV per formula unit